Crystal structure (computed, machine-learned potential, ±0.04 eV/atom)

NpSe3
Space group P2_1/m (No. 11), 8 atoms in the conventional cell
Cell: a = 5.625 Å, b = 4.036 Å, c = 9.418 Å, β = 97.38 °
Np ×2 at 0.2823 0.7500 0.1538; neighbours 8 Se at 2.87–2.94 Å
Se ×2 at 0.4652 0.7500 0.6688; neighbours 1 Se at 2.34 Å, 2 Np at 2.88 Å
Se ×2 at 0.7644 0.7500 0.0650; neighbours 4 Np at 2.87–2.94 Å
Se ×2 at 0.8800 0.7500 0.6609; neighbours 1 Se at 2.34 Å, 2 Np at 2.89 Å
Volume 106.0 Å³ per formula unit, formation energy -1.228 eV/atom